# Crystal structure (computed, ±3 kJ/mol per atom)

### Sr2CoCu2YO7
Space group Fmmm (No. 69), 104 atoms in the conventional cell
Cell: a = 7.621 Å, b = 7.661 Å, c = 22.765 Å
Sr ×16 at 0.5000 0.2602 0.9002; neighbours 9 O at 2.37–2.91 Å
Y ×8 at 0.5000 0.2500 0.7500; neighbours 8 O at 2.37–2.41 Å
Co ×8 at 0.6884 0.0000 0.0000; neighbours 4 O at 1.81–1.95 Å
Cu ×16 at 0.7493 0.0000 0.8221; neighbours 5 O at 1.91–2.35 Å
O ×8 at 0.5000 0.0000 0.1860; neighbours 2 Cu at 1.91 Å, 2 Y at 2.41 Å, 2 Sr at 2.80 Å
O ×16 at 0.2500 0.2500 0.1868; neighbours 2 Cu at 1.93 Å, 2 Y at 2.39 Å, 2 Sr at 2.75 Å
O ×8 at 0.5000 0.1723 0.0000; neighbours 2 Co at 1.95 Å, 2 Sr at 2.37 Å
O ×16 at 0.7680 0.0000 0.9251; neighbours 1 Co at 1.81 Å, 1 Cu at 2.35 Å, 4 Sr at 2.61–2.91 Å
O ×8 at 0.0000 0.0000 0.8116; neighbours 2 Cu at 1.93 Å, 2 Y at 2.37 Å, 2 Sr at 2.73 Å
Volume 166.1 Å³ per formula unit, formation energy -2812 kJ/mol


# Crystal structures (±5 kJ/mol per atom)

CaCuGe
Space group Pnma (No. 62), 36 atoms in the conventional cell
Cell: a = 21.128 Å, b = 4.348 Å, c = 7.446 Å
Ca ×4 at 0.0013 0.2500 0.7156; neighbours 6 Cu at 2.96–3.16 Å, 6 Ge at 3.01–3.18 Å, 6 Ca at 3.53–4.35 Å
Ca ×4 at 0.1664 0.2500 0.7929; neighbours 6 Ge at 3.00–3.07 Å, 6 Cu at 3.13–3.21 Å, 6 Ca at 3.53–4.35 Å
Ca ×4 at 0.3330 0.2500 0.7072; neighbours 6 Cu at 3.00–3.06 Å, 6 Ge at 3.10–3.21 Å, 6 Ca at 3.58–4.35 Å
Cu ×4 at 0.0964 0.2500 0.4163; neighbours 3 Ge at 2.48–2.52 Å, 1 Cu at 2.95 Å, 6 Ca at 3.00–3.17 Å
Cu ×4 at 0.2358 0.2500 0.4136; neighbours 3 Ge at 2.51–2.57 Å, 1 Cu at 2.95 Å, 6 Ca at 3.00–3.18 Å
Cu ×4 at 0.4359 0.2500 0.4192; neighbours 4 Ge at 2.53–2.83 Å, 6 Ca at 2.96–3.21 Å
Ge ×4 at 0.0696 0.2500 0.0917; neighbours 4 Cu at 2.48–2.83 Å, 6 Ca at 3.01–3.15 Å
Ge ×4 at 0.2697 0.2500 0.0825; neighbours 3 Cu at 2.51–2.57 Å, 1 Ge at 2.73 Å, 6 Ca at 3.00–3.21 Å
Ge ×4 at 0.3988 0.2500 0.0860; neighbours 3 Cu at 2.52–2.60 Å, 1 Ge at 2.73 Å, 6 Ca at 3.00–3.18 Å
Volume 57.0 Å³ per formula unit, formation energy -140 kJ/mol

---

LiMn2O2F3
Space group C2/c (No. 15), 32 atoms in the conventional cell
Cell: a = 10.819 Å, b = 4.889 Å, c = 6.775 Å, β = 109.80 °
Li ×4 at 0.0000 0.5000 0.5000; neighbours 4 F at 1.78–2.22 Å
Mn ×8 at 0.8111 0.0248 0.1300; neighbours 3 F at 1.89–2.28 Å, 3 O at 1.89–1.92 Å
O ×8 at 0.2009 0.8234 0.1343; neighbours 3 Mn at 1.89–1.92 Å
F ×4 at 0.0000 0.7931 0.7500; neighbours 2 Mn at 2.12 Å, 2 Li at 2.22 Å
F ×8 at 0.1220 0.2987 0.9481; neighbours 1 Li at 1.78 Å, 2 Mn at 1.89–2.28 Å
Volume 84.3 Å³ per formula unit, formation energy -1976 kJ/mol

---

Na7Ti3NbSi6O24
Space group P1 (No. 1), 123 atoms in the conventional cell
Cell: a = 8.877 Å, b = 8.878 Å, c = 21.533 Å, α = 89.75 °, β = 89.89 °, γ = 60.04 °
Na: neighbours 6 to 8 O at 2.31–3.04 Å
Ti: neighbours 6 O at 1.84–2.09 Å
Nb: neighbours 6 O at 1.88–2.05 Å
Si: neighbours 4 O at 1.59–1.67 Å
O: neighbours 1 Si at 1.59–1.67 Å, 0 to 1 Ti at 1.84–2.09 Å, 1 to 3 Na at 2.31–3.04 Å, 0 to 1 Nb at 1.88–2.05 Å
Volume 490.0 Å³ per formula unit, formation energy -11565 kJ/mol

---

LiMn2P2O9
Space group Pnma (No. 62), 56 atoms in the conventional cell
Cell: a = 13.551 Å, b = 6.132 Å, c = 7.514 Å
Li ×4 at 0.2808 0.2500 0.9608; neighbours 5 O at 2.05–2.46 Å
Mn ×4 at 0.3821 0.2500 0.3481; neighbours 6 O at 1.85–1.92 Å
Mn ×4 at 0.5000 0.0000 0.0000; neighbours 6 O at 1.93–2.12 Å
P ×4 at 0.4386 0.7500 0.3617; neighbours 4 O at 1.51–1.53 Å
P ×4 at 0.1992 0.2500 0.4112; neighbours 4 O at 1.52–1.56 Å
O ×8 at 0.8617 0.5436 0.5657; neighbours 1 P at 1.52 Å, 1 Mn at 1.96 Å, 1 Li at 2.12 Å
O ×4 at 0.0020 0.7500 0.3053; neighbours 1 P at 1.52 Å, 2 Mn at 2.12 Å
O ×4 at 0.4559 0.2500 0.1338; neighbours 3 Mn at 1.90–1.93 Å
O ×4 at 0.2561 0.2500 0.2305; neighbours 1 P at 1.56 Å, 1 Mn at 1.92 Å, 1 Li at 2.05 Å
O ×8 at 0.8676 0.9444 0.1424; neighbours 1 P at 1.53 Å, 1 Mn at 1.89 Å, 1 Li at 2.46 Å
O ×4 at 0.5008 0.2500 0.4692; neighbours 1 P at 1.51 Å, 1 Mn at 1.85 Å
O ×4 at 0.2108 0.7500 0.0386; neighbours 1 P at 1.55 Å, 1 Mn at 1.91 Å
Volume 156.1 Å³ per formula unit, formation energy -3102 kJ/mol